# Reactions of MgCl2 with chlorides of the alkali metals (computed, from a machine-learned potential, ±0.8 kcal/mol)

element,reaction,reaction energy per formula unit formed (kcal/mol),change in volume (%)
Li,LiCl + MgCl2 = LiMgCl3,1,-0.7
Na,NaCl + MgCl2 = NaMgCl3,0,1.6
K,KCl + MgCl2 = KMgCl3,-3,-7.3
Rb,RbCl + MgCl2 = RbMgCl3,-6,-8.4
Cs,CsCl + MgCl2 = CsMgCl3,-9,1.7

# Reactions of MnSe with selenides of the alkali metals (±3 kcal/mol)

element  reaction                 reaction energy per formula unit formed (kcal/mol)  change in volume (%)
K        K2Se + MnSe = K2MnSe2    -16                                                 -1.2
Rb       Rb2Se + MnSe = Rb2MnSe2  -18                                                 -2.3
Cs       Cs2Se + MnSe = Cs2MnSe2  -20                                                 6.4